Crystal structure (computed, machine-learned potential, ±0.03 eV per atom)

### MgMo2W2Te2Se4S2
Space group P1 (No. 1), 13 atoms in the conventional cell
Cell: a = 3.297 Å, b = 3.298 Å, c = 38.608 Å, α = 89.32 °, β = 88.30 °, γ = 60.02 °
Mg ×1; neighbours 1 S at 2.73 Å, 1 Te at 3.14 Å
Te ×1; neighbours 3 W at 2.69 Å, 6 Te at 3.30 Å
Te ×1; neighbours 3 W at 2.69 Å, 1 Mg at 3.14 Å, 6 Te at 3.30 Å
Mo ×1; neighbours 6 Se at 2.52 Å
Mo ×1; neighbours 6 Se at 2.52 Å
W ×1; neighbours 6 S at 2.43 Å
W ×1; neighbours 6 Te at 2.69 Å, 6 W at 3.30 Å
Se ×1; neighbours 3 Mo at 2.52 Å
Se ×1; neighbours 3 Mo at 2.52 Å
Se ×1; neighbours 3 Mo at 2.52 Å
Se ×1; neighbours 3 Mo at 2.53 Å
S ×1; neighbours 3 W at 2.43 Å
S ×1; neighbours 3 W at 2.44 Å, 1 Mg at 2.73 Å
Volume 363.6 Å³ per formula unit, formation energy -6.65 eV per formula unit